## Crystal structure (computed, machine-learned potential, ±3 kJ/mol per atom)

### Na4XeW8O6
Space group P2_1/c (No. 14), 76 atoms in the conventional cell
Cell: a = 8.983 Å, b = 7.916 Å, c = 18.703 Å, β = 90.05 °
Na ×4 at 0.1381 0.2637 0.3438; neighbours 2 O at 2.31 Å, 3 Na at 3.00–3.70 Å, 5 W at 3.09–3.59 Å, 1 Xe at 3.42 Å
Na ×4 at 0.6379 0.2370 0.1562; neighbours 2 O at 2.31 Å, 3 Na at 2.99–3.71 Å, 5 W at 3.09–3.60 Å, 1 Xe at 3.42 Å
Na ×4 at 0.8675 0.3638 0.2591; neighbours 5 O at 2.25–2.76 Å, 4 Na at 2.99–3.70 Å, 3 W at 3.14–3.43 Å, 2 Xe at 3.14–3.76 Å
Na ×4 at 0.3687 0.1371 0.2409; neighbours 5 O at 2.24–2.74 Å, 4 Na at 3.00–3.71 Å, 3 W at 3.14–3.44 Å, 2 Xe at 3.17–3.76 Å
W ×4 at 0.0614 0.1530 0.1316; neighbours 3 O at 1.89–2.09 Å, 5 W at 2.57–3.58 Å, 4 Na at 3.14–3.59 Å, 1 Xe at 3.48 Å
W ×4 at 0.5612 0.3471 0.3685; neighbours 3 O at 1.89–2.08 Å, 5 W at 2.57–3.58 Å, 4 Na at 3.14–3.60 Å, 1 Xe at 3.48 Å
W ×4 at 0.3987 0.0773 0.0350; neighbours 1 O at 2.23 Å, 9 W at 2.55–3.58 Å, 1 Na at 3.37 Å
W ×4 at 0.8992 0.4227 0.4651; neighbours 1 O at 2.23 Å, 9 W at 2.55–3.58 Å, 1 Na at 3.37 Å
W ×4 at 0.3897 0.1052 0.4534; neighbours 2 O at 1.93–2.06 Å, 7 W at 2.50–3.12 Å, 2 Na at 3.30–3.57 Å
W ×4 at 0.8894 0.3949 0.0467; neighbours 2 O at 1.93–2.05 Å, 7 W at 2.51–3.12 Å, 2 Na at 3.30–3.57 Å
W ×4 at 0.1336 0.2291 0.5084; neighbours 1 O at 2.12 Å, 7 W at 2.51–2.88 Å, 1 Na at 3.09 Å
W ×4 at 0.6332 0.2709 0.9919; neighbours 1 O at 2.13 Å, 7 W at 2.50–2.88 Å, 1 Na at 3.09 Å
Xe ×4 at 0.2487 0.5012 0.2008; neighbours 6 Na at 3.14–3.76 Å, 2 W at 3.48 Å
O ×4 at 0.8865 0.3028 0.1422; neighbours 2 W at 1.93–1.98 Å, 2 Na at 2.25–2.31 Å
O ×4 at 0.3864 0.1973 0.3579; neighbours 2 W at 1.93–1.98 Å, 2 Na at 2.24–2.31 Å
O ×4 at 0.2502 0.5007 0.6244; neighbours 4 W at 2.08–2.23 Å, 2 Na at 2.65 Å
O ×4 at 0.6018 0.3494 0.2693; neighbours 1 W at 1.89 Å, 4 Na at 2.30–2.74 Å
O ×4 at 0.1030 0.1511 0.2307; neighbours 1 W at 1.89 Å, 4 Na at 2.30–2.76 Å
O ×4 at 0.2497 0.4999 0.0282; neighbours 4 W at 2.05–2.13 Å
Volume 332.5 Å³ per formula unit, formation energy -901 kJ/mol